# Crystal structures (computed, ±0.03 eV/atom)

Li4V3P8O29
Space group Cc (No. 9), 176 atoms in the conventional cell
Cell: a = 16.542 Å, b = 9.704 Å, c = 13.870 Å, β = 93.28 °
Li ×4 at 0.9601 0.2554 0.9377
Li ×4 at 0.8862 0.2297 0.4268
Li ×4 at 0.1129 0.2270 0.0724
Li ×4 at 0.0404 0.2572 0.5624
V ×4 at 0.0003 0.5944 0.2515
V ×4 at 0.7785 0.2335 0.2322
V ×4 at 0.2212 0.2343 0.2662
P ×4 at 0.9535 0.3026 0.1567
P ×4 at 0.8735 0.1949 0.6425
P ×4 at 0.8437 0.5148 0.3736
P ×4 at 0.3558 0.4579 0.3198
P ×4 at 0.6438 0.4571 0.1804
P ×4 at 0.1278 0.1949 0.8586
P ×4 at 0.1555 0.5150 0.1259
P ×4 at 0.0462 0.3017 0.3424
O ×4 at 0.0041 0.2612 0.4293
O ×4 at 0.9522 0.2768 0.6639
O ×4 at 0.3817 0.5647 0.7123
O ×4 at 0.9152 0.0923 0.8934
O ×4 at 0.9498 0.4557 0.1732
O ×4 at 0.8668 0.2437 0.1592
O ×4 at 0.9099 0.3941 0.8312
O ×4 at 0.8379 0.3734 0.3260
O ×4 at 0.8019 0.2767 0.6803
O ×4 at 0.8479 0.5170 0.4794
O ×4 at 0.7267 0.3778 0.1765
O ×4 at 0.7619 0.4007 0.8335
O ×4 at 0.8626 0.8493 0.0420
O ×4 at 0.6606 0.3887 0.6762
O ×4 at 0.3392 0.3881 0.8236
O ×4 at 0.1419 0.8507 0.4586
O ×4 at 0.2726 0.3788 0.3220
O ×4 at 0.6189 0.4351 0.2882
O ×4 at 0.2382 0.4024 0.6652
O ×4 at 0.1983 0.2776 0.8185
O ×4 at 0.0835 0.0925 0.6076
O ×4 at 0.1329 0.2451 0.3406
O ×4 at 0.1615 0.3726 0.1725
O ×4 at 0.1502 0.4814 0.5201
O ×4 at 0.0907 0.3946 0.6708
O ×4 at 0.0485 0.2755 0.8409
O ×4 at 0.9999 0.2354 0.2499
O ×4 at 0.9954 0.2580 0.0705
O ×4 at 0.0494 0.4566 0.3255
Volume 555.7 Å³ per formula unit, formation energy -2.414 eV/atom

---

Li5V3P8O29
Space group P1 (No. 1), 90 atoms in the conventional cell
Cell: a = 9.542 Å, b = 9.555 Å, c = 13.910 Å, α = 90.94 °, β = 90.91 °, γ = 119.59 °
Li: neighbours 4 to 5 O at 1.81–2.43 Å
V: neighbours 6 O at 1.76–2.01 Å
P: neighbours 4 O at 1.46–1.61 Å
O: neighbours 1 to 2 P at 1.46–1.61 Å, 0 to 2 Li at 1.81–2.43 Å, 0 to 1 V at 1.76–2.01 Å
Volume 551.2 Å³ per formula unit, formation energy -2.477 eV/atom

---

LiVP3O9
Space group P2_12_12_1 (No. 19), 56 atoms in the conventional cell
Cell: a = 8.429 Å, b = 8.461 Å, c = 8.745 Å
Li ×4 at 0.1031 0.3838 0.4084
V ×4 at 0.1204 0.5989 0.1369
P ×4 at 0.0622 0.4488 0.8124
P ×4 at 0.0705 0.2217 0.0670
P ×4 at 0.2240 0.0581 0.5585
O ×4 at 0.0235 0.2898 0.9041
O ×4 at 0.0598 0.6199 0.3741
O ×4 at 0.1225 0.4061 0.6585
O ×4 at 0.1119 0.0206 0.7026
O ×4 at 0.1233 0.3524 0.1681
O ×4 at 0.1390 0.8456 0.1102
O ×4 at 0.1247 0.1190 0.4306
O ×4 at 0.1627 0.5564 0.9060
O ×4 at 0.2159 0.1139 0.0158
Volume 155.9 Å³ per formula unit, formation energy -2.511 eV/atom

---

Li3V3P8O29
Space group Cc (No. 9), 172 atoms in the conventional cell
Cell: a = 16.635 Å, b = 9.578 Å, c = 14.132 Å, β = 95.14 °
Li ×4 at 0.8534 0.0705 0.9357
Li ×4 at 0.5562 0.2228 0.9355
Li ×4 at 0.6555 0.5618 0.5677
V ×4 at 0.7134 0.2863 0.2702
V ×4 at 0.7819 0.7925 0.2405
V ×4 at 0.9967 0.5523 0.7483
P ×4 at 0.8264 0.0901 0.1523
P ×4 at 0.6022 0.3002 0.6700
P ×4 at 0.6747 0.9952 0.3753
P ×4 at 0.5418 0.2293 0.1498
P ×4 at 0.9650 0.7533 0.3237
P ×4 at 0.8951 0.7999 0.8340
P ×4 at 0.8195 0.5043 0.1348
P ×4 at 0.6702 0.5861 0.3518
O ×4 at 0.9030 0.0966 0.4099
O ×4 at 0.8168 0.0710 0.6697
O ×4 at 0.8962 0.8686 0.7317
O ×4 at 0.7497 0.1581 0.1809
O ×4 at 0.7481 0.0656 0.8310
O ×4 at 0.6833 0.2134 0.6807
O ×4 at 0.6397 0.3696 0.9421
O ×4 at 0.6216 0.3046 0.1769
O ×4 at 0.6701 0.1538 0.3298
O ×4 at 0.6827 0.0064 0.4788
O ×4 at 0.5967 0.0772 0.8334
O ×4 at 0.5338 0.1957 0.6708
O ×4 at 0.9789 0.7922 0.2158
O ×4 at 0.5127 0.2412 0.0496
O ×4 at 0.5273 0.3031 0.3938
O ×4 at 0.5500 0.0727 0.1818
O ×4 at 0.9632 0.6921 0.8374
O ×4 at 0.8515 0.8774 0.5589
O ×4 at 0.9617 0.5866 0.3172
O ×4 at 0.6015 0.6214 0.2696
O ×4 at 0.8785 0.8017 0.3314
O ×4 at 0.9024 0.5626 0.6767
O ×4 at 0.8266 0.6594 0.1775
O ×4 at 0.8135 0.7178 0.8293
O ×4 at 0.8097 0.4914 0.5312
O ×4 at 0.7469 0.6570 0.3269
O ×4 at 0.7514 0.5639 0.6825
O ×4 at 0.6810 0.5742 0.8436
O ×4 at 0.6004 0.6011 0.0915
Volume 560.6 Å³ per formula unit, formation energy -2.341 eV/atom